## Reactions of WCl4 with chlorides of the alkali metals (calculated, machine-learned potential, ±0.07 eV)

- K: reaction 2 KCl + WCl4 = K2WCl6, energy per formula unit of product -0.42 eV
- Rb: reaction 2 RbCl + WCl4 = Rb2WCl6, energy per formula unit of product -0.82 eV
- Cs: reaction 2 CsCl + WCl4 = Cs2WCl6, energy per formula unit of product -1.11 eV

## Reactions of YCl3 with chlorides of the alkali metals (±6 kJ/mol)

element  reaction                 energy per formula unit of product (kJ/mol)
K        2 KCl + YCl3 ⟶ K2YCl5    -62
Rb       2 RbCl + YCl3 ⟶ Rb2YCl5  -49
Cs       2 CsCl + YCl3 ⟶ Cs2YCl5  -77